# Crystal structures (computed, ±0.05 eV/atom)

SrMg3GeN4
Space group Cm (No. 8), 18 atoms in the conventional cell
Cell: a = 11.784 Å, b = 3.335 Å, c = 8.373 Å, β = 134.59 °
Sr ×2 at 0.9916 0.0000 0.0008; neighbours 8 N at 2.66–3.09 Å
Mg ×2 at 0.1266 0.5000 0.4477; neighbours 4 N at 2.00–2.25 Å
Mg ×2 at 0.8198 0.0000 0.1760; neighbours 4 N at 2.04–2.26 Å
Mg ×2 at 0.1797 0.0000 0.8122; neighbours 4 N at 2.07–2.09 Å
Ge ×2 at 0.8652 0.5000 0.5669; neighbours 4 N at 1.82–1.98 Å
N ×2 at 0.2503 0.0000 0.6454; neighbours 1 Ge at 1.87 Å, 3 Mg at 2.06 Å, 2 Sr at 2.80 Å
N ×2 at 0.7857 0.0000 0.3885; neighbours 2 Ge at 1.98 Å, 2 Mg at 2.08–2.25 Å, 2 Sr at 3.09 Å
N ×2 at 0.0784 0.5000 0.8184; neighbours 1 Ge at 1.82 Å, 3 Mg at 2.07–2.26 Å, 2 Sr at 2.89 Å
N ×2 at 0.9029 0.5000 0.1440; neighbours 4 Mg at 2.00–2.09 Å, 2 Sr at 2.66 Å
Volume 117.1 Å³ per formula unit, formation energy -0.813 eV/atom

Sr3MgGeN4
Space group Pnna (No. 52), 36 atoms in the conventional cell
Cell: a = 5.917 Å, b = 10.310 Å, c = 9.569 Å
Sr ×4 at 0.7500 0.5000 0.4065; neighbours 6 N at 2.61–2.93 Å
Sr ×8 at 0.1124 0.6536 0.9097; neighbours 6 N at 2.58–3.41 Å
Mg ×4 at 0.1570 0.7500 0.2500; neighbours 4 N at 2.08–2.13 Å
Ge ×4 at 0.7500 0.0000 0.7686; neighbours 4 N at 1.89–1.92 Å
N ×8 at 0.9856 0.0837 0.6643; neighbours 1 Ge at 1.92 Å, 1 Mg at 2.08 Å, 4 Sr at 2.58–2.93 Å
N ×8 at 0.3831 0.6367 0.3722; neighbours 1 Ge at 1.89 Å, 1 Mg at 2.13 Å, 5 Sr at 2.58–3.41 Å
Volume 145.9 Å³ per formula unit, formation energy -0.808 eV/atom

Na8Mg3GeP6O24
Space group P3 (No. 143), 126 atoms in the conventional cell
Cell: a = 8.797 Å, c = 21.189 Å
Na ×3 at 0.9703 0.6661 0.2530; neighbours 9 O at 2.43–3.00 Å
Na ×3 at 0.0037 0.3221 0.7382; neighbours 9 O at 2.29–2.99 Å
Na ×3 at 0.6250 0.9980 0.5812; neighbours 8 O at 2.35–3.04 Å
Na ×3 at 0.6289 0.6264 0.0913; neighbours 8 O at 2.30–3.03 Å
Na ×3 at 0.3026 0.3409 0.9151; neighbours 8 O at 2.38–3.04 Å
Na ×3 at 0.3204 0.9789 0.4035; neighbours 9 O at 2.30–3.05 Å
Na ×1 at 0.3333 0.6667 0.4962; neighbours 6 O at 2.35–2.38 Å
Na ×1 at 0.3333 0.6667 0.9991; neighbours 6 O at 2.29–2.51 Å
Na ×1 at 0.0000 0.0000 0.8290; neighbours 6 O at 2.37–2.41 Å
Na ×1 at 0.0000 0.0000 0.3304; neighbours 6 O at 2.33–2.46 Å
Na ×1 at 0.6667 0.3333 0.1694; neighbours 6 O at 2.31–2.50 Å
Na ×1 at 0.6667 0.3333 0.6647; neighbours 6 O at 2.36–2.50 Å
Mg ×1 at 0.3333 0.6667 0.3503; neighbours 6 O at 1.96–2.13 Å
Mg ×1 at 0.3333 0.6667 0.8501; neighbours 6 O at 2.00–2.12 Å
Mg ×1 at 0.3333 0.6667 0.6454; neighbours 6 O at 2.11 Å
Mg ×1 at 0.3333 0.6667 0.1473; neighbours 6 O at 1.98–2.21 Å
Mg ×1 at 0.0000 0.0000 0.6864; neighbours 6 O at 1.95–2.13 Å
Mg ×1 at 0.0000 0.0000 0.1888; neighbours 6 O at 1.98–2.05 Å
Mg ×1 at 0.6667 0.3333 0.0232; neighbours 6 O at 2.00–2.04 Å
Mg ×1 at 0.6667 0.3333 0.5197; neighbours 6 O at 2.00–2.15 Å
Mg ×1 at 0.6667 0.3333 0.3151; neighbours 6 O at 2.07 Å
Ge ×1 at 0.0000 0.0000 0.9815; neighbours 6 O at 1.82–2.01 Å
Ge ×1 at 0.0000 0.0000 0.4815; neighbours 6 O at 1.86–1.89 Å
Ge ×1 at 0.6667 0.3333 0.8178; neighbours 6 O at 1.89 Å
P ×3 at 0.6287 0.6627 0.2487; neighbours 4 O at 1.52–1.54 Å
P ×3 at 0.6317 0.9763 0.7537; neighbours 4 O at 1.52–1.58 Å
P ×3 at 0.2870 0.9946 0.5841; neighbours 4 O at 1.51–1.56 Å
P ×3 at 0.2877 0.2911 0.0811; neighbours 4 O at 1.49–1.61 Å
P ×3 at 0.9540 0.3237 0.9194; neighbours 4 O at 1.49–1.58 Å
P ×3 at 0.9651 0.6391 0.4212; neighbours 4 O at 1.52–1.58 Å
O ×3 at 0.5314 0.6673 0.3073; neighbours 1 P at 1.52 Å, 1 Mg at 1.96 Å, 3 Na at 2.30–3.00 Å
O ×3 at 0.5509 0.8592 0.8108; neighbours 1 P at 1.52 Å, 1 Mg at 2.00 Å, 2 Na at 2.40–2.79 Å
O ×3 at 0.1091 0.6312 0.6948; neighbours 1 P at 1.52 Å, 1 Mg at 2.11 Å, 3 Na at 2.57–2.94 Å
O ×3 at 0.1227 0.4741 0.1887; neighbours 1 P at 1.53 Å, 1 Mg at 1.98 Å, 2 Na at 2.30–2.96 Å
O ×3 at 0.1884 0.9860 0.6434; neighbours 1 P at 1.51 Å, 1 Mg at 1.95 Å, 2 Na at 2.29–3.04 Å
O ×3 at 0.1901 0.1877 0.1377; neighbours 1 P at 1.49 Å, 1 Mg at 1.98 Å, 3 Na at 2.71–3.03 Å
O ×3 at 0.8071 0.9878 0.0183; neighbours 1 P at 1.61 Å, 1 Ge at 1.82 Å, 1 Na at 2.50 Å
O ×3 at 0.8093 0.8239 0.5252; neighbours 1 P at 1.56 Å, 1 Ge at 1.86 Å, 2 Na at 2.89–2.98 Å
O ×3 at 0.8700 0.3393 0.9782; neighbours 1 P at 1.49 Å, 1 Mg at 2.00 Å, 2 Na at 2.60–3.04 Å
O ×3 at 0.8798 0.5334 0.4803; neighbours 1 P at 1.52 Å, 1 Mg at 2.00 Å, 2 Na at 2.35–3.02 Å
O ×3 at 0.4451 0.2965 0.3634; neighbours 1 P at 1.52 Å, 1 Mg at 2.08 Å, 3 Na at 2.55–3.05 Å
O ×3 at 0.4606 0.1739 0.8620; neighbours 1 P at 1.58 Å, 1 Ge at 1.89 Å, 2 Na at 2.72–2.99 Å
O ×3 at 0.3329 0.4828 0.4160; neighbours 1 P at 1.52 Å, 1 Mg at 2.13 Å, 3 Na at 2.35–2.51 Å
O ×3 at 0.3539 0.8670 0.9112; neighbours 1 P at 1.52 Å, 1 Mg at 2.12 Å, 3 Na at 2.38–2.51 Å
O ×3 at 0.3108 0.8343 0.5798; neighbours 1 P at 1.53 Å, 1 Mg at 2.11 Å, 3 Na at 2.38–2.40 Å
O ×3 at 0.3038 0.4711 0.0758; neighbours 1 P at 1.52 Å, 1 Mg at 2.21 Å, 3 Na at 2.29–2.50 Å
O ×3 at 0.9793 0.8018 0.7493; neighbours 1 P at 1.52 Å, 1 Mg at 2.13 Å, 3 Na at 2.32–2.60 Å
O ×3 at 0.0196 0.1900 0.2500; neighbours 1 P at 1.54 Å, 1 Mg at 2.05 Å, 3 Na at 2.33–2.47 Å
O ×3 at 0.9788 0.1585 0.9182; neighbours 1 P at 1.57 Å, 1 Ge at 2.01 Å, 3 Na at 2.41–2.47 Å
O ×3 at 0.9816 0.8265 0.4243; neighbours 1 P at 1.58 Å, 1 Ge at 1.89 Å, 3 Na at 2.46–2.62 Å
O ×3 at 0.6916 0.1607 0.0806; neighbours 1 P at 1.53 Å, 1 Mg at 2.04 Å, 3 Na at 2.40–2.50 Å
O ×3 at 0.6974 0.5342 0.5851; neighbours 1 P at 1.53 Å, 1 Mg at 2.15 Å, 3 Na at 2.36–2.47 Å
O ×3 at 0.6521 0.5016 0.2501; neighbours 1 P at 1.53 Å, 1 Mg at 2.07 Å, 3 Na at 2.31–2.45 Å
O ×3 at 0.6248 0.1514 0.7606; neighbours 1 P at 1.58 Å, 1 Ge at 1.89 Å, 3 Na at 2.38–2.93 Å
Volume 473.4 Å³ per formula unit, formation energy -2.637 eV/atom